Crystal structure (computed, machine-learned potential, ±3 kJ/mol per atom)

BaTbF6
Space group P-1 (No. 2), 32 atoms in the conventional cell
Cell: a = 7.303 Å, b = 8.433 Å, c = 8.649 Å, α = 101.72 °, β = 96.74 °, γ = 114.61 °
Ba ×2; neighbours 10 F at 2.65–2.95 Å
Ba ×2; neighbours 10 F at 2.60–2.86 Å
Tb ×2; neighbours 8 F at 2.11–2.34 Å
Tb ×2; neighbours 8 F at 2.10–2.40 Å
F ×2; neighbours 1 Tb at 2.10 Å, 2 Ba at 2.64–2.91 Å
F ×2; neighbours 1 Tb at 2.11 Å, 2 Ba at 2.64–2.78 Å
F ×2; neighbours 2 Tb at 2.14–2.16 Å
F ×2; neighbours 1 Tb at 2.12 Å, 2 Ba at 2.60–2.67 Å
F ×2; neighbours 1 Tb at 2.15 Å, 3 Ba at 2.69–2.85 Å
F ×2; neighbours 2 Tb at 2.17–2.40 Å, 1 Ba at 2.69 Å
F ×2; neighbours 1 Tb at 2.12 Å, 2 Ba at 2.65 Å
F ×2; neighbours 1 Tb at 2.16 Å, 2 Ba at 2.64–2.75 Å
F ×2; neighbours 2 Tb at 2.18–2.34 Å, 1 Ba at 2.84 Å
F ×2; neighbours 1 Tb at 2.11 Å, 2 Ba at 2.65–2.86 Å
F ×2; neighbours 1 Tb at 2.15 Å, 3 Ba at 2.66–2.95 Å
F ×1; neighbours 2 Tb at 2.27 Å
F ×1; neighbours 2 Tb at 2.18 Å
Volume 115.5 Å³ per formula unit, formation energy -3051 kJ/mol

---

Ba3Tb polymorphs (±3 kJ/mol)

1) I4/mmm, 202.2 Å³ per formula unit, relative energy 4.8 kJ/mol
   Ba: 8 Ba at 4.13–4.20 Å, 4 Tb at 4.13 Å
   Ba: 8 Ba at 4.13 Å, 4 Tb at 4.20 Å
   Tb: 12 Ba at 4.13–4.20 Å
2) P6_3/mmc, 202.5 Å³ per formula unit, relative energy 0.0 kJ/mol
   Ba: 8 Ba at 4.05–4.30 Å, 4 Tb at 4.09–4.18 Å
   Tb: 12 Ba at 4.09–4.18 Å

---

Ba2MgCo4Tb2O11 polymorphs (±7 meV/atom)

A) P1, 261.5 Å³ per formula unit, relative energy 0 meV/atom; a = 3.367 Å, b = 8.115 Å, c = 9.649 Å, α = 82.7 °, β = 90.0 °, γ = 90.0 °
   Ba: 8 to 10 O at 2.50–3.61 Å
   Tb: 8 to 9 O at 2.27–2.81 Å
   Mg: 6 O at 2.03–2.49 Å
   Co: 4 to 5 O at 1.81–2.02 Å
   O: 0 to 2 Mg at 2.03–2.49 Å, 0 to 4 Tb at 2.27–2.81 Å, 0 to 4 Ba at 2.50–3.61 Å, 0 to 2 Co at 1.81–2.02 Å
B) Pmmm, 245.9 Å³ per formula unit, relative energy 153 meV/atom; a = 3.784 Å, b = 7.490 Å, c = 8.678 Å
   Ba: 12 O at 2.51–3.30 Å
   Tb: 10 O at 2.42–2.75 Å
   Mg: 4 O at 1.89–1.93 Å
   Co: 5 to 6 O at 1.78–2.32 Å
   O: 2 Co at 1.78–2.32 Å, 0 to 4 Tb at 2.42–2.75 Å, 0 to 4 Ba at 2.51–3.30 Å, 0 to 2 Mg at 1.89–1.93 Å